# Relaxed crystal structures (computed, machine-learned potential, ±0.7 kcal/mol per atom)

LiCoPO4
Space group R-3 (No. 148), 42 atoms in the conventional cell
Cell: a = 4.821 Å, c = 23.154 Å
Li ×6 at 0.6667 0.3333 0.1154; neighbours 4 O at 1.80–2.16 Å
Co ×6 at 0.6667 0.3333 0.9923; neighbours 6 O at 2.05–2.13 Å
P ×6 at 0.0000 0.0000 0.9239; neighbours 4 O at 1.48–1.56 Å
O ×6 at 0.3333 0.6667 0.8067; neighbours 1 P at 1.48 Å, 1 Li at 1.80 Å
O ×18 at 0.6846 0.9767 0.9471; neighbours 1 P at 1.56 Å, 2 Co at 2.05–2.13 Å, 1 Li at 2.16 Å
Volume 77.7 Å³ per formula unit, formation energy -362 kcal/mol
Same arrangement of atoms: LiNiPO4, LiMnPO4

LiCo3P6O20
Space group C2 (No. 5), 120 atoms in the conventional cell
Cell: a = 9.975 Å, b = 13.082 Å, c = 12.060 Å, β = 90.70 °
Li ×4 at 0.0948 0.4404 0.2480; neighbours 3 O at 2.00–2.05 Å
Co ×4 at 0.6249 0.5089 0.7482; neighbours 4 O at 1.78–1.92 Å
Co ×2 at 0.0000 0.2353 0.5000; neighbours 6 O at 1.95–2.00 Å
Co ×2 at 0.0000 0.3105 0.0000; neighbours 6 O at 1.90–2.10 Å
Co ×2 at 0.0000 0.7028 0.5000; neighbours 6 O at 1.92–2.01 Å
Co ×2 at 0.0000 0.7578 0.0000; neighbours 6 O at 1.91–2.00 Å
P ×4 at 0.9402 0.2116 0.7626; neighbours 4 O at 1.49–1.60 Å
P ×4 at 0.9445 0.7967 0.7385; neighbours 4 O at 1.49–1.61 Å
P ×4 at 0.7414 0.5567 0.5320; neighbours 4 O at 1.48–1.60 Å
P ×4 at 0.7374 0.4414 0.9699; neighbours 4 O at 1.48–1.60 Å
P ×4 at 0.7343 0.3597 0.4324; neighbours 4 O at 1.48–1.59 Å
P ×4 at 0.2729 0.6427 0.9377; neighbours 4 O at 1.48–1.59 Å
O ×4 at 0.6912 0.4762 0.4402; neighbours 2 P at 1.59–1.60 Å
O ×4 at 0.6945 0.6627 0.1892; neighbours 2 P at 1.59 Å
O ×4 at 0.7652 0.4968 0.6415; neighbours 1 P at 1.55 Å, 1 Co at 1.92 Å, 1 Li at 2.05 Å
O ×4 at 0.7653 0.4914 0.8558; neighbours 1 P at 1.55 Å, 1 Co at 1.91 Å, 1 Li at 2.00 Å
O ×4 at 0.6995 0.3344 0.3070; neighbours 2 P at 1.58–1.61 Å
O ×4 at 0.6758 0.5284 0.0476; neighbours 2 P at 1.59 Å
O ×4 at 0.1461 0.8027 0.5091; neighbours 1 P at 1.48 Å, 1 Co at 1.96 Å
O ×4 at 0.0330 0.3091 0.1723; neighbours 1 P at 1.52 Å, 1 Li at 2.04 Å, 1 Co at 2.10 Å
O ×4 at 0.1270 0.1287 0.5522; neighbours 1 P at 1.50 Å, 1 Co at 1.98 Å
O ×4 at 0.1324 0.8622 0.9543; neighbours 1 P at 1.48 Å, 1 Co at 1.98 Å
O ×4 at 0.1328 0.4121 0.9746; neighbours 1 P at 1.50 Å, 1 Co at 1.90 Å
O ×4 at 0.1320 0.5970 0.5136; neighbours 1 P at 1.48 Å, 1 Co at 1.92 Å
O ×4 at 0.1175 0.3491 0.5533; neighbours 1 P at 1.49 Å, 1 Co at 2.00 Å
O ×4 at 0.1257 0.6473 0.9528; neighbours 1 P at 1.48 Å, 1 Co at 2.00 Å
O ×4 at 0.0795 0.7659 0.1443; neighbours 1 P at 1.49 Å, 1 Co at 1.91 Å
O ×4 at 0.0889 0.2326 0.3571; neighbours 1 P at 1.49 Å, 1 Co at 1.95 Å
O ×4 at 0.0306 0.8943 0.7284; neighbours 1 P at 1.54 Å, 1 Co at 1.78 Å
O ×4 at 0.0481 0.1300 0.7824; neighbours 1 P at 1.53 Å, 1 Co at 1.81 Å
O ×4 at 0.0086 0.7119 0.3342; neighbours 1 P at 1.49 Å, 1 Co at 2.01 Å
O ×4 at 0.8605 0.2077 0.0094; neighbours 1 P at 1.49 Å, 1 Co at 1.94 Å
Volume 393.4 Å³ per formula unit, formation energy -1459 kcal/mol

Li4Co2P3O12
Space group P-1 (No. 2), 42 atoms in the conventional cell
Cell: a = 8.213 Å, b = 8.218 Å, c = 8.917 Å, α = 90.72 °, β = 116.80 °, γ = 119.10 °
Li ×2 at 0.8053 0.0836 0.1441; neighbours 4 O at 1.90–2.11 Å
Li ×2 at 0.4061 0.3282 0.1417; neighbours 4 O at 1.89–2.07 Å
Li ×2 at 0.0334 0.7214 0.1030; neighbours 4 O at 1.91–1.99 Å
Li ×2 at 0.8021 0.2678 0.5800; neighbours 4 O at 1.95–2.30 Å
Co ×2 at 0.6870 0.3478 0.0408; neighbours 6 O at 2.04–2.14 Å
Co ×2 at 0.7097 0.8523 0.5589; neighbours 6 O at 1.83–2.13 Å
P ×2 at 0.4809 0.0332 0.2415; neighbours 4 O at 1.52–1.55 Å
P ×2 at 0.2075 0.4612 0.2580; neighbours 4 O at 1.51–1.55 Å
P ×2 at 0.7908 0.7482 0.2492; neighbours 4 O at 1.52–1.55 Å
O ×2 at 0.2531 0.4563 0.1075; neighbours 1 P at 1.55 Å, 2 Li at 1.93–1.95 Å, 1 Co at 2.11 Å
O ×2 at 0.6612 0.8031 0.0961; neighbours 1 P at 1.54 Å, 2 Li at 1.94–2.07 Å, 1 Co at 2.14 Å
O ×2 at 0.2921 0.8404 0.0923; neighbours 1 P at 1.54 Å, 2 Li at 1.91–2.11 Å, 1 Co at 2.06 Å
O ×2 at 0.6474 0.1623 0.1934; neighbours 1 P at 1.52 Å, 1 Li at 1.90 Å, 1 Co at 2.06 Å
O ×2 at 0.3716 0.1331 0.2641; neighbours 1 P at 1.55 Å, 1 Li at 1.93 Å, 1 Co at 1.99 Å
O ×2 at 0.5996 0.0038 0.4167; neighbours 1 P at 1.52 Å, 1 Li at 1.95 Å, 1 Co at 2.02 Å
O ×2 at 0.1195 0.2545 0.2778; neighbours 1 P at 1.54 Å, 1 Li at 1.93 Å, 1 Co at 2.06 Å
O ×2 at 0.0332 0.5099 0.2059; neighbours 1 P at 1.55 Å, 2 Li at 1.98–2.00 Å, 1 Co at 2.13 Å
O ×2 at 0.6897 0.5299 0.2016; neighbours 1 P at 1.52 Å, 1 Li at 1.89 Å, 1 Co at 2.04 Å
O ×2 at 0.2019 0.1834 0.5864; neighbours 1 P at 1.53 Å, 1 Co at 1.83 Å
O ×2 at 0.9729 0.1461 0.7126; neighbours 1 P at 1.55 Å, 2 Li at 1.99–2.07 Å, 1 Co at 2.13 Å
O ×2 at 0.5945 0.3834 0.5711; neighbours 1 P at 1.51 Å, 1 Co at 1.99 Å, 1 Li at 2.30 Å
Volume 224.1 Å³ per formula unit, formation energy -1125 kcal/mol

* * *

# Relaxed crystal structures (±3 kJ/mol per atom)

### LiCo6P7O24
Space group P2_1/m (No. 11), 76 atoms in the conventional cell
Cell: a = 5.287 Å, b = 26.349 Å, c = 6.360 Å, β = 107.28 °
Li ×2 at 0.9134 0.7500 0.5488; neighbours 3 O at 1.87–1.90 Å
Co ×4 at 0.8606 0.1818 0.7279; neighbours 6 O at 2.00–2.39 Å
Co ×4 at 0.7817 0.0509 0.3113; neighbours 5 O at 1.99–2.09 Å
Co ×4 at 0.1862 0.4031 0.0925; neighbours 6 O at 2.06–2.23 Å
P ×4 at 0.6983 0.8918 0.3720; neighbours 4 O at 1.49–1.59 Å
P ×2 at 0.5468 0.7500 0.0985; neighbours 4 O at 1.50–1.56 Å
P ×4 at 0.6968 0.0252 0.7971; neighbours 4 O at 1.50–1.59 Å
P ×4 at 0.2680 0.6678 0.8063; neighbours 4 O at 1.51–1.62 Å
O ×4 at 0.4876 0.6457 0.3713; neighbours 1 P at 1.49 Å, 1 Co at 2.00 Å
O ×4 at 0.8656 0.8764 0.2231; neighbours 1 P at 1.53 Å, 2 Co at 2.07 Å
O ×4 at 0.8315 0.0283 0.6201; neighbours 1 P at 1.50 Å, 1 Co at 1.99 Å
O ×4 at 0.8623 0.4517 0.0140; neighbours 1 P at 1.52 Å, 2 Co at 2.06–2.08 Å
O ×2 at 0.3407 0.7500 0.2193; neighbours 1 P at 1.51 Å, 2 Co at 2.16 Å
O ×4 at 0.4001 0.4720 0.1723; neighbours 1 P at 1.52 Å, 2 Co at 2.04–2.12 Å
O ×4 at 0.9223 0.3358 0.0569; neighbours 1 P at 1.52 Å, 2 Co at 2.07–2.23 Å
O ×4 at 0.5111 0.7034 0.9411; neighbours 2 P at 1.56–1.62 Å
O ×2 at 0.8319 0.7500 0.2364; neighbours 1 P at 1.50 Å, 1 Li at 1.90 Å, 2 Co at 2.39 Å
O ×4 at 0.5861 0.3806 0.2108; neighbours 1 P at 1.51 Å, 2 Co at 2.08–2.11 Å
O ×4 at 0.1409 0.6943 0.5905; neighbours 1 P at 1.51 Å, 1 Li at 1.87 Å, 1 Co at 2.05 Å
O ×4 at 0.5756 0.5554 0.2717; neighbours 2 P at 1.59 Å
O ×4 at 0.8742 0.9052 0.6020; neighbours 1 P at 1.52 Å, 2 Co at 2.06–2.09 Å
Volume 423.0 Å³ per formula unit, formation energy −8114 kJ/mol

### LiCo2P5O16
Space group Pc (No. 7), 48 atoms in the conventional cell
Cell: a = 4.786 Å, b = 6.444 Å, c = 18.124 Å, β = 91.76 °
Li ×2 at 0.7235 0.4151 0.0225; neighbours 5 O at 2.09–2.37 Å
Co ×2 at 0.7538 0.1763 0.5918; neighbours 6 O at 1.88–1.92 Å
Co ×2 at 0.2440 0.8161 0.4091; neighbours 6 O at 1.85–1.94 Å
P ×2 at 0.7660 0.1246 0.4255; neighbours 4 O at 1.50–1.61 Å
P ×2 at 0.2730 0.5455 0.1325; neighbours 4 O at 1.50–1.57 Å
P ×2 at 0.7271 0.5374 0.3665; neighbours 4 O at 1.49–1.58 Å
P ×2 at 0.0036 0.2368 0.7506; neighbours 4 O at 1.48–1.59 Å
P ×2 at 0.2357 0.1299 0.0767; neighbours 4 O at 1.49–1.62 Å
O ×2 at 0.2335 0.6937 0.6404; neighbours 2 P at 1.56–1.62 Å
O ×2 at 0.2304 0.6181 0.2142; neighbours 2 P at 1.57–1.59 Å
O ×2 at 0.4232 0.5697 0.3792; neighbours 1 P at 1.49 Å, 1 Co at 1.89 Å
O ×2 at 0.5754 0.9616 0.3933; neighbours 1 P at 1.50 Å, 1 Co at 1.87 Å
O ×2 at 0.4153 0.0395 0.6086; neighbours 1 P at 1.49 Å, 1 Co at 1.88 Å
O ×2 at 0.9212 0.6390 0.4229; neighbours 1 P at 1.51 Å, 1 Co at 1.94 Å, 1 Li at 2.09 Å
O ×2 at 0.8497 0.8819 0.1923; neighbours 1 P at 1.48 Å, 1 Co at 1.90 Å
O ×2 at 0.0664 0.0581 0.4368; neighbours 1 P at 1.51 Å, 1 Co at 1.85 Å
O ×2 at 0.5761 0.4293 0.6144; neighbours 1 P at 1.51 Å, 1 Co at 1.89 Å, 1 Li at 2.09 Å
O ×2 at 0.6601 0.7588 0.9926; neighbours 1 P at 1.53 Å, 1 Co at 1.89 Å, 1 Li at 2.30 Å
O ×2 at 0.1426 0.8860 0.3103; neighbours 1 P at 1.48 Å, 1 Co at 1.90 Å
O ×2 at 0.3532 0.7582 0.5100; neighbours 1 P at 1.53 Å, 1 Co at 1.92 Å, 1 Li at 2.10 Å
O ×2 at 0.8000 0.5984 0.2850; neighbours 2 P at 1.58 Å
O ×2 at 0.9276 0.0780 0.0676; neighbours 1 P at 1.52 Å, 1 Co at 1.90 Å
O ×2 at 0.0617 0.6372 0.0795; neighbours 1 P at 1.50 Å, 1 Co at 1.92 Å, 1 Li at 2.37 Å
O ×2 at 0.7769 0.7007 0.8618; neighbours 2 P at 1.56–1.61 Å
Volume 279.3 Å³ per formula unit, formation energy −5091 kJ/mol

### LiCoPO4
Space group C2 (No. 5), 28 atoms in the conventional cell
Cell: a = 9.157 Å, b = 4.726 Å, c = 7.331 Å, β = 105.42 °
Li ×2 at 0.5000 0.4109 0.0000; neighbours 4 O at 1.93–2.00 Å
Li ×2 at 0.0000 0.9656 0.5000; neighbours 4 O at 1.96–2.05 Å
Co ×4 at 0.6659 0.9662 0.3017; neighbours 5 O at 1.99–2.21 Å
P ×4 at 0.6662 0.0179 0.7377; neighbours 4 O at 1.53–1.57 Å
O ×4 at 0.6769 0.6109 0.1429; neighbours 1 P at 1.53 Å, 1 Li at 1.93 Å, 1 Co at 2.06 Å
O ×4 at 0.5391 0.1212 0.8207; neighbours 1 P at 1.53 Å, 1 Co at 1.99 Å, 1 Li at 2.00 Å
O ×4 at 0.6562 0.1721 0.5454; neighbours 1 P at 1.57 Å, 1 Li at 1.96 Å, 2 Co at 2.06–2.21 Å
O ×4 at 0.6494 0.6995 0.7004; neighbours 1 P at 1.53 Å, 1 Co at 2.02 Å, 1 Li at 2.05 Å
Volume 76.5 Å³ per formula unit, formation energy −1517 kJ/mol

### LiCoPO4
Space group P6_422 (No. 181), 84 atoms in the conventional cell
Cell: a = 10.385 Å, c = 11.841 Å
Li ×6 at 0.7469 0.7469 0.1667; neighbours 4 O at 1.81–1.91 Å
Li ×6 at 0.7488 0.4976 0.5000; neighbours 4 O at 1.87–1.88 Å
Co ×6 at 0.5000 0.5000 0.3414; neighbours 4 O at 1.99 Å
Co ×3 at 0.5000 0.5000 0.6667; neighbours 4 O at 2.03 Å
Co ×3 at 0.0000 0.0000 0.5000; neighbours 4 O at 1.97 Å
P ×6 at 0.7549 0.7549 0.6667; neighbours 4 O at 1.53 Å
P ×6 at 0.7538 0.5077 0.0000; neighbours 4 O at 1.54 Å
O ×12 at 0.8767 0.8078 0.7571; neighbours 1 P at 1.53 Å, 1 Li at 1.91 Å, 1 Co at 1.97 Å
O ×12 at 0.6986 0.5985 0.0657; neighbours 1 P at 1.54 Å, 1 Li at 1.81 Å, 1 Co at 1.99 Å
O ×12 at 0.7148 0.6026 0.6148; neighbours 1 P at 1.55 Å, 1 Li at 1.88 Å, 1 Co at 2.03 Å
O ×12 at 0.6193 0.4181 0.9220; neighbours 1 P at 1.54 Å, 1 Li at 1.87 Å, 1 Co at 2.00 Å
Volume 92.2 Å³ per formula unit, formation energy −1476 kJ/mol